Lowest-energy products of mixtures of solids, 0 K (computed, machine-learned potential)

LuBr3 + Tc: no products of lower energy found
3 TaI5 + 5 Nd ⟶ 3 Ta + 5 NdI3   -21.65 ± 0.5 eV
GeBr4 + YbBr3: no products of lower energy found
CdSe + Pt: no products of lower energy found